Relaxed crystal structure (calculated, machine-learned potential, ±3 kJ/mol per atom)

### YBCO7
Space group Pbca (No. 61), 80 atoms in the conventional cell
Cell: a = 8.654 Å, b = 13.880 Å, c = 9.004 Å
Y ×8 at 0.4680 0.5152 0.7125; neighbours 9 O at 2.23–2.72 Å
B ×8 at 0.5634 0.2225 0.7352; neighbours 3 O at 1.33–1.45 Å
C ×8 at 0.2177 0.5313 0.5128; neighbours 3 O at 1.25–1.30 Å
O ×8 at 0.8040 0.4698 0.3441; neighbours 1 C at 1.30 Å, 2 Y at 2.31–2.42 Å
O ×8 at 0.6428 0.4899 0.5265; neighbours 1 C at 1.29 Å, 2 Y at 2.28–2.36 Å
O ×8 at 0.1145 0.5529 0.4223; neighbours 1 C at 1.25 Å, 1 Y at 2.23 Å
O ×8 at 0.4037 0.3432 0.6663; neighbours 1 O at 1.34 Å, 1 Y at 2.49 Å
O ×8 at 0.5485 0.3255 0.7115; neighbours 1 O at 1.34 Å, 1 B at 1.45 Å, 1 Y at 2.72 Å
O ×8 at 0.5279 0.1765 0.8598; neighbours 1 B at 1.33 Å, 1 Y at 2.33 Å
O ×8 at 0.6270 0.1596 0.6419; neighbours 1 B at 1.33 Å, 1 Y at 2.53 Å
Volume 135.2 Å³ per formula unit, formation energy -1780 kJ/mol


Crystal structures of YH24B3N4 (±5 kcal/mol)

a) Pna2_1, 273.5 Å³ per formula unit, relative energy 1.9 kcal/mol; a = 11.356 Å, b = 7.402 Å, c = 13.015 Å
   Y: 6 H at 2.30–2.41 Å, 4 N at 2.45–2.48 Å, 2 B at 2.50–2.52 Å
   B: 4 H at 1.20–1.24 Å, 0 to 1 Y at 2.50–2.52 Å
   H: 0 to 1 N at 1.02 Å, 0 to 1 B at 1.20–1.24 Å, 0 to 1 Y at 2.30–2.41 Å
   N: 3 H at 1.02 Å, 1 Y at 2.45–2.48 Å

b) Pnma, 276.6 Å³ per formula unit, relative energy 0.0 kcal/mol; a = 11.689 Å, b = 12.076 Å, c = 7.837 Å
   Y: 6 H at 2.28–2.35 Å, 4 N at 2.46–2.48 Å, 3 B at 2.78 Å
   B: 4 H at 1.21–1.24 Å, 1 Y at 2.78 Å
   H: 0 to 1 N at 1.02 Å, 0 to 1 B at 1.21–1.24 Å, 0 to 1 Y at 2.28–2.35 Å
   N: 3 H at 1.02 Å, 1 Y at 2.46–2.48 Å


Crystal structures of Mg6YBO8 (±7 meV/atom)

A) Cm, 181.8 Å³ per formula unit, relative energy 84 meV/atom
   Y: 6 O at 2.14–2.74 Å
   Mg: 4 to 6 O at 1.99–2.30 Å
   B: 2 O at 1.42 Å
   O: 2 to 6 Mg at 1.99–2.30 Å, 0 to 2 Y at 2.14–2.74 Å, 0 to 1 B at 1.42 Å

B) P1, 165.8 Å³ per formula unit, relative energy 0 meV/atom
   Y: 6 O at 2.21–2.54 Å
   Mg: 5 to 6 O at 2.02–2.42 Å
   B: 2 O at 1.39–1.42 Å
   O: 1 to 6 Mg at 2.02–2.42 Å, 0 to 2 Y at 2.21–2.54 Å, 0 to 1 B at 1.39–1.42 Å


Relaxed crystal structures (±0.05 eV per atom)

Ca3YMn3B4O15
Space group Pm (No. 6), 52 atoms in the conventional cell
Cell: a = 10.480 Å, b = 5.921 Å, c = 10.496 Å, β = 119.65 °
Ca ×1 at 0.2616 0.5000 0.1503; neighbours 8 O at 2.41–2.73 Å
Ca ×1 at 0.1402 0.0000 0.3161; neighbours 6 O at 2.21–2.37 Å
Ca ×1 at 0.8886 0.5000 0.7397; neighbours 8 O at 2.40–2.76 Å
Ca ×1 at 0.6837 0.0000 0.8196; neighbours 6 O at 2.21–2.36 Å
Ca ×1 at 0.3311 0.0000 0.6658; neighbours 9 O at 2.31–2.56 Å
Ca ×1 at 0.1760 0.0000 0.8658; neighbours 6 O at 2.21–2.38 Å
Y ×1 at 0.8464 0.5000 0.1096; neighbours 8 O at 2.36–2.55 Å
Y ×1 at 0.6676 0.5000 0.3353; neighbours 9 O at 2.27–2.63 Å
Mn ×2 at 0.4979 0.7484 0.9984; neighbours 6 O at 1.86–2.22 Å
Mn ×2 at 0.5031 0.7472 0.5016; neighbours 6 O at 1.86–2.26 Å
Mn ×2 at 1.0000 0.7475 0.4969; neighbours 6 O at 1.87–2.24 Å
B ×1 at 0.7723 0.0000 0.2147; neighbours 3 O at 1.36–1.40 Å
B ×2 at 0.9957 0.7444 0.0046; neighbours 3 O at 1.35–1.37 Å
B ×1 at 0.4592 0.0000 0.2355; neighbours 3 O at 1.37–1.39 Å
B ×1 at 0.7786 0.0000 0.5407; neighbours 3 O at 1.36–1.40 Å
B ×1 at 0.2240 0.5000 0.4556; neighbours 3 O at 1.38 Å
B ×1 at 0.5472 0.5000 0.7671; neighbours 3 O at 1.38 Å
B ×1 at 0.2299 0.5000 0.7782; neighbours 3 O at 1.38 Å
O ×2 at 0.7010 0.7921 0.1648; neighbours 1 B at 1.40 Å, 1 Mn at 1.99 Å, 2 Y at 2.55–2.63 Å
O ×1 at 0.4761 0.5000 0.0995; neighbours 2 Mn at 1.89 Å, 1 Y at 2.29 Å, 1 Ca at 2.55 Å
O ×1 at 0.9179 0.0000 0.3148; neighbours 1 B at 1.36 Å, 2 Mn at 2.24 Å, 1 Ca at 2.32 Å
O ×1 at 0.4054 0.0000 0.0873; neighbours 1 B at 1.37 Å, 2 Mn at 2.22 Å, 1 Ca at 2.38 Å
O ×1 at 0.9030 0.5000 0.3660; neighbours 2 Mn at 1.92 Å, 2 Y at 2.32–2.45 Å
O ×2 at 0.4858 0.7935 0.3078; neighbours 1 B at 1.39 Å, 1 Mn at 1.97 Å, 1 Y at 2.49 Å, 1 Ca at 2.73 Å
O ×2 at 0.8224 0.7933 0.5110; neighbours 1 B at 1.40 Å, 1 Mn at 1.96 Å, 1 Y at 2.47 Å, 1 Ca at 2.76 Å
O ×2 at 0.0553 0.7240 0.1533; neighbours 1 B at 1.37 Å, 2 Ca at 2.21–2.55 Å, 1 Y at 2.40 Å
O ×1 at 0.6288 0.5000 0.5301; neighbours 2 Mn at 1.89 Å, 1 Y at 2.27 Å, 1 Ca at 2.52 Å
O ×1 at 0.3224 0.5000 0.4043; neighbours 1 B at 1.38 Å, 2 Mn at 2.20 Å, 1 Ca at 2.41 Å
O ×1 at 0.6888 0.0000 0.6003; neighbours 1 B at 1.36 Å, 2 Mn at 2.26 Å, 1 Ca at 2.33 Å
O ×1 at 0.3868 0.0000 0.4753; neighbours 2 Mn at 1.86 Å, 2 Ca at 2.28–2.34 Å
O ×2 at 0.1762 0.2969 0.4824; neighbours 1 B at 1.38 Å, 1 Mn at 1.94 Å, 2 Ca at 2.37–2.52 Å
O ×2 at 0.5200 0.2974 0.6937; neighbours 1 B at 1.38 Å, 1 Mn at 1.95 Å, 2 Ca at 2.36–2.56 Å
O ×2 at 0.8458 0.7262 0.9236; neighbours 1 B at 1.37 Å, 2 Ca at 2.21–2.57 Å, 1 Y at 2.37 Å
O ×1 at 0.0873 0.0000 0.6152; neighbours 2 Mn at 1.87 Å, 2 Ca at 2.32–2.34 Å
O ×1 at 0.5998 0.5000 0.9175; neighbours 1 B at 1.39 Å, 2 Mn at 2.22 Å, 1 Y at 2.36 Å
O ×1 at 0.0812 0.5000 0.6784; neighbours 1 B at 1.38 Å, 2 Mn at 2.21 Å, 1 Ca at 2.40 Å
O ×1 at 0.5211 0.0000 0.9056; neighbours 2 Mn at 1.86 Å, 2 Ca at 2.29–2.31 Å
O ×2 at 0.3041 0.2974 0.8273; neighbours 1 B at 1.38 Å, 1 Mn at 1.95 Å, 2 Ca at 2.37–2.55 Å
O ×2 at 0.0801 0.7345 0.9403; neighbours 1 B at 1.35 Å, 3 Ca at 2.21–2.50 Å
Volume 283.0 Å³ per formula unit, formation energy -75.55 eV per formula unit

Mg4Si3
Space group P1 (No. 1), 14 atoms in the conventional cell
Cell: a = 6.209 Å, b = 7.198 Å, c = 7.252 Å, α = 112.73 °, β = 91.49 °, γ = 111.05 °
Mg ×1 at 0.5017 0.3840 0.6139; neighbours 4 Si at 2.65–2.72 Å, 6 Mg at 2.93–3.37 Å
Mg ×1 at 0.5545 0.1058 0.1619; neighbours 4 Si at 2.71–2.94 Å, 7 Mg at 3.09–3.47 Å
Mg ×1 at 0.1968 0.8856 0.4056; neighbours 4 Si at 2.72–2.84 Å, 6 Mg at 3.09–3.39 Å
Mg ×1 at 0.8345 0.1512 0.5492; neighbours 4 Si at 2.87–2.92 Å, 7 Mg at 3.03–3.45 Å
Mg ×1 at 0.8394 0.4741 0.0361; neighbours 4 Si at 2.67–2.84 Å, 5 Mg at 3.09–3.39 Å
Mg ×1 at 0.2577 0.6814 0.7329; neighbours 4 Si at 2.72–2.81 Å, 6 Mg at 2.93–3.45 Å
Mg ×1 at 0.1643 0.3220 0.2512; neighbours 5 Si at 2.75–3.07 Å, 7 Mg at 3.11–3.47 Å
Mg ×1 at 0.9352 0.9373 0.8086; neighbours 5 Si at 2.60–3.07 Å, 4 Mg at 3.03–3.34 Å
Si ×1 at 0.4299 0.1264 0.8083; neighbours 1 Si at 2.49 Å, 6 Mg at 2.66–2.88 Å
Si ×1 at 0.2165 0.3742 0.8921; neighbours 2 Si at 2.43–2.49 Å, 6 Mg at 2.72–2.87 Å
Si ×1 at 0.8755 0.8848 0.1422; neighbours 1 Si at 2.40 Å, 6 Mg at 2.60–2.94 Å
Si ×1 at 0.5970 0.6968 0.4829; neighbours 2 Si at 2.41–2.47 Å, 5 Mg at 2.64–2.90 Å
Si ×1 at 0.4764 0.7154 0.1746; neighbours 3 Si at 2.40–2.43 Å, 3 Mg at 2.71–3.07 Å
Si ×1 at 0.8704 0.5110 0.4407; neighbours 1 Si at 2.47 Å, 8 Mg at 2.68–3.07 Å
Volume 136.9 Å³ per formula unit, formation energy 0.11 eV per formula unit

Fe11TiO16
Space group P2_1 (No. 4), 56 atoms in the conventional cell
Cell: a = 5.938 Å, b = 11.865 Å, c = 8.393 Å, β = 90.01 °
Ti ×2 at 0.2513 0.0076 0.2419; neighbours 6 O at 1.92–2.06 Å
Fe ×2 at 0.9993 0.1259 0.9992; neighbours 6 O at 2.05–2.12 Å
Fe ×2 at 0.5001 0.1257 0.9994; neighbours 6 O at 2.05–2.13 Å
Fe ×2 at 0.7501 0.8754 0.1229; neighbours 4 O at 1.89–1.94 Å
Fe ×2 at 0.7500 0.3735 0.1283; neighbours 4 O at 1.87–1.91 Å
Fe ×2 at 0.2506 0.2506 0.2505; neighbours 6 O at 2.05–2.12 Å
Fe ×2 at 0.2508 0.7479 0.2449; neighbours 6 O at 2.00–2.08 Å
Fe ×2 at 0.2511 0.4987 0.2500; neighbours 6 O at 2.01–2.05 Å
Fe ×2 at 0.7516 0.1248 0.3836; neighbours 4 O at 1.88–1.91 Å
Fe ×2 at 0.7513 0.6238 0.3768; neighbours 4 O at 1.89–1.93 Å
Fe ×2 at 0.5003 0.8741 0.4989; neighbours 6 O at 2.05–2.08 Å
Fe ×2 at 0.9994 0.8738 0.4991; neighbours 6 O at 2.02–2.06 Å
O ×2 at 0.2500 0.2444 0.0060; neighbours 4 Fe at 1.89–2.05 Å
O ×2 at 0.2491 0.9998 0.0131; neighbours 3 Fe at 1.91–2.11 Å, 1 Ti at 1.92 Å
O ×2 at 0.2497 0.7477 0.0061; neighbours 4 Fe at 1.87–2.07 Å
O ×2 at 0.2502 0.5049 0.0092; neighbours 4 Fe at 1.89–2.06 Å
O ×2 at 0.4890 0.1176 0.2529; neighbours 3 Fe at 1.91–2.13 Å, 1 Ti at 1.92 Å
O ×2 at 0.0120 0.1177 0.2513; neighbours 3 Fe at 1.91–2.12 Å, 1 Ti at 1.93 Å
O ×2 at 0.4862 0.6248 0.2513; neighbours 4 Fe at 1.89–2.11 Å
O ×2 at 0.0148 0.6247 0.2501; neighbours 4 Fe at 1.89–2.09 Å
O ×2 at 0.4914 0.3790 0.2572; neighbours 4 Fe at 1.88–2.09 Å
O ×2 at 0.0183 0.8790 0.2542; neighbours 3 Fe at 1.94–2.08 Å, 1 Ti at 2.06 Å
O ×2 at 0.4810 0.8792 0.2516; neighbours 3 Fe at 1.93–2.08 Å, 1 Ti at 2.05 Å
O ×2 at 0.0076 0.3791 0.2600; neighbours 4 Fe at 1.89–2.10 Å
O ×2 at 0.2470 0.9951 0.4831; neighbours 3 Fe at 1.93–2.08 Å, 1 Ti at 2.03 Å
O ×2 at 0.2467 0.2558 0.4969; neighbours 4 Fe at 1.89–2.07 Å
O ×2 at 0.2470 0.7567 0.4907; neighbours 4 Fe at 1.89–2.07 Å
O ×2 at 0.2469 0.4928 0.4920; neighbours 4 Fe at 1.88–2.06 Å
Volume 295.6 Å³ per formula unit, formation energy -50.42 eV per formula unit

Lu2ZnGa
Space group Fm-3m (No. 225), 16 atoms in the conventional cell
Cell: a = 6.922 Å
Lu ×8 at 0.7500 0.7500 0.7500; neighbours 4 Ga at 3.00 Å, 4 Zn at 3.00 Å, 6 Lu at 3.46 Å
Zn ×4 at 0.5000 0.5000 0.5000; neighbours 8 Lu at 3.00 Å
Ga ×4 at 0.5000 0.0000 0.5000; neighbours 8 Lu at 3.00 Å
Volume 82.9 Å³ per formula unit, formation energy -2.02 eV per formula unit